Lowest-energy products of mixtures of solids, 0 K (calculated)

Al2S3 + PtS: no products of lower energy found
TmBr3 + Co: no products of lower energy found
3 XeF2 + 2 Bi ⟶ 3 Xe + 2 BiF3   -14.24 ± 0.2 eV

* * *

Al2S3 + SnS2: no products of lower energy found

SiCl4 + CaCl2: no products of lower energy found

OsS2 + P2S5: no products of lower energy found

* * *

Solid-state reactions, energies at 0 K

Al2S3 + 2 LaN = 2 AlN + La2S3   −6.71 ± 0.3 eV
3 BeBr2 + 2 GaN = Be3N2 + 2 GaBr3   −0.22 ± 0.4 eV